## Ternary oxides from Tb2O3 and oxides of the pnictogens (computed, ±2 kcal/mol)

element	reaction	reaction energy per formula unit formed (kcal/mol)
P	P2O5 + Tb2O3 -> 2 TbPO4	−64
As	As2O5 + Tb2O3 -> 2 TbAsO4	−45
Sb	Sb2O5 + Tb2O3 -> 2 TbSbO4	−29


## Ternary oxides from Tb2O3 and oxides of group 5 (±0.1 eV)

| element | reaction | reaction energy per formula unit formed (eV) | change in volume (%) |
| --- | --- | --- | --- |
| V | V2O5 + Tb2O3 = 2 TbVO4 | -1.37 | -2.1 |
| Nb | Nb2O5 + Tb2O3 = 2 TbNbO4 | -1.04 | -7.1 |
| Ta | Ta2O5 + Tb2O3 = 2 TbTaO4 | -0.99 | -6.8 |